# Relaxed crystal structure (computed, from a machine-learned potential, ±0.05 eV per atom)

### ScHO2
Space group P6_3mc (No. 186), 8 atoms in the conventional cell
Cell: a = 3.212 Å, c = 9.386 Å
Sc ×2; neighbours 6 O at 2.06–2.18 Å
H ×2; neighbours 1 O at 0.99 Å
O ×2; neighbours 3 Sc at 2.06 Å
O ×2; neighbours 1 H at 0.99 Å, 3 Sc at 2.18 Å
Volume 41.9 Å³ per formula unit, formation energy -11.52 eV per formula unit
Same arrangement of atoms: YHO2, CoHO2, HoHO2

---

# Relaxed crystal structure (±0.03 eV/atom)

### AsCl3O
Space group P2_1/c (No. 14), 20 atoms in the conventional cell
Cell: a = 8.018 Å, b = 6.086 Å, c = 10.099 Å, β = 112.06 °
As ×4 at 0.3404 0.4410 0.5121; neighbours 2 O at 1.73–1.89 Å, 3 Cl at 2.11–2.19 Å, 1 As at 2.76 Å
Cl ×4 at 0.3450 0.9612 0.2140; neighbours 1 As at 2.11 Å
Cl ×4 at 0.1199 0.9282 0.8391; neighbours 1 As at 2.12 Å
Cl ×4 at 0.2046 0.3709 0.0108; neighbours 1 As at 2.19 Å
O ×4 at 0.5210 0.3097 0.4932; neighbours 2 As at 1.73–1.89 Å
Volume 114.2 Å³ per formula unit, formation energy -0.823 eV/atom